## Relaxed crystal structure (computed, ±0.03 eV per atom)

KCOF3
Space group P2_1/c (No. 14), 24 atoms in the conventional cell
Cell: a = 5.504 Å, b = 7.013 Å, c = 8.350 Å, β = 91.13 °
K ×4 at 0.2232 0.6549 0.1729
C ×4 at 0.2419 0.1968 0.0771
O ×4 at 0.0585 0.2948 0.0906
F ×4 at 0.2814 0.0582 0.1952
F ×4 at 0.4644 0.2982 0.0839
F ×4 at 0.2632 0.4058 0.4364
Volume 80.6 Å³ per formula unit, formation energy −12.92 eV per formula unit